Relaxed crystal structure (calculated, ±3 kJ/mol per atom)

### Ba3Ta6Si4O23
Space group P-62m (No. 189), 36 atoms in the conventional cell
Cell: a = 9.072 Å, c = 7.403 Å
Ba ×3 at 0.0000 0.5867 0.5000; neighbours 10 O at 2.75–2.87 Å
Ta ×6 at 0.2370 0.0000 0.7442; neighbours 5 O at 1.93–2.05 Å
Si ×4 at 0.6667 0.3333 0.7858; neighbours 4 O at 1.59–1.62 Å
O ×6 at 0.1726 0.1726 0.7266; neighbours 2 Ta at 1.93 Å, 1 Ba at 2.75 Å
O ×12 at 0.1884 0.4844 0.7073; neighbours 1 Si at 1.62 Å, 1 Ta at 2.05 Å, 2 Ba at 2.78–2.87 Å
O ×3 at 0.7156 0.7156 0.0000; neighbours 2 Ta at 1.94 Å
O ×2 at 0.6667 0.3333 0.0000; neighbours 2 Si at 1.59 Å
Volume 527.6 Å³ per formula unit, formation energy -10373 kJ/mol